## Relaxed crystal structures (computed, ±0.7 kcal/mol per atom)

BaBPO5
Space group P3_121 (No. 152), 24 atoms in the conventional cell
Cell: a = 7.086 Å, c = 6.960 Å
Ba ×3 at 0.6067 0.6067 0.0000; neighbours 10 O at 2.65–2.90 Å
B ×3 at 0.0937 0.0937 0.0000; neighbours 4 O at 1.44–1.51 Å
P ×3 at 0.6100 0.6100 0.5000; neighbours 4 O at 1.50–1.58 Å
O ×6 at 0.8571 0.4283 0.0328; neighbours 1 P at 1.50 Å, 2 Ba at 2.65–2.80 Å
O ×3 at 0.9582 0.0000 0.8333; neighbours 2 B at 1.44 Å, 2 Ba at 2.89 Å
O ×6 at 0.3229 0.1404 0.9627; neighbours 1 B at 1.51 Å, 1 P at 1.58 Å, 2 Ba at 2.90 Å
Volume 100.9 Å³ per formula unit, formation energy −562 kcal/mol

Ba3BPO3
Space group P6_3/mmc (No. 194), 16 atoms in the conventional cell
Cell: a = 5.477 Å, c = 13.491 Å
Ba ×4 at 0.6667 0.3333 0.9016; neighbours 3 O at 2.71 Å, 3 P at 3.43 Å
Ba ×2 at 0.0000 0.0000 0.7500; neighbours 6 O at 2.75 Å, 2 P at 3.37 Å
B ×2 at 0.3333 0.6667 0.7500; neighbours 3 O at 1.39 Å
P ×2 at 0.0000 0.0000 0.5000; neighbours 8 Ba at 3.37–3.43 Å
O ×6 at 0.9589 0.4794 0.2500; neighbours 1 B at 1.39 Å, 4 Ba at 2.71–2.75 Å
Volume 175.3 Å³ per formula unit, formation energy −473 kcal/mol

Ba13Pb2B30O60
Space group C2 (No. 5), 210 atoms in the conventional cell
Cell: a = 13.743 Å, b = 7.153 Å, c = 29.549 Å, β = 94.80 °
Ba ×4 at 0.3081 0.2003 0.2567; neighbours 9 O at 2.73–3.08 Å
Ba ×4 at 0.2219 0.6995 0.4601; neighbours 9 O at 2.72–3.09 Å
Ba ×4 at 0.1353 0.2003 0.6632; neighbours 9 O at 2.72–3.09 Å
Ba ×4 at 0.0364 0.6993 0.8638; neighbours 9 O at 2.72–3.06 Å
Ba ×4 at 0.4151 0.6992 0.0586; neighbours 9 O at 2.71–3.08 Å
Ba ×4 at 0.0865 0.7031 0.2973; neighbours 11 O at 2.63–3.61 Å
Ba ×2 at 0.0000 0.2051 0.5000; neighbours 10 O at 2.64–3.62 Å
B ×4 at 0.1673 0.2712 0.4260; neighbours 3 O at 1.32–1.40 Å
B ×4 at 0.0805 0.7725 0.6290; neighbours 3 O at 1.32–1.40 Å
B ×4 at 0.4756 0.7727 0.8298; neighbours 3 O at 1.32–1.40 Å
B ×4 at 0.3555 0.2695 0.0251; neighbours 3 O at 1.32–1.40 Å
B ×4 at 0.2559 0.7701 0.2235; neighbours 3 O at 1.32–1.40 Å
B ×4 at 0.1948 0.3208 0.3458; neighbours 3 O at 1.32–1.40 Å
B ×4 at 0.1081 0.8223 0.5488; neighbours 3 O at 1.32–1.40 Å
B ×4 at 0.0198 0.3257 0.7519; neighbours 3 O at 1.32–1.40 Å
B ×4 at 0.4158 0.3283 0.9505; neighbours 3 O at 1.32–1.40 Å
B ×4 at 0.2952 0.8255 0.1451; neighbours 3 O at 1.32–1.40 Å
B ×4 at 0.1852 0.0017 0.3758; neighbours 3 O at 1.32–1.40 Å
B ×4 at 0.0984 0.5030 0.5788; neighbours 3 O at 1.32–1.40 Å
B ×4 at 0.0083 0.0057 0.7810; neighbours 3 O at 1.32–1.40 Å
B ×4 at 0.3925 0.0065 0.9762; neighbours 3 O at 1.32–1.40 Å
B ×4 at 0.2760 0.5046 0.1723; neighbours 3 O at 1.32–1.40 Å
Pb ×4 at 0.3097 0.6959 0.9022; neighbours 6 O at 2.49–2.61 Å
O ×4 at 0.1773 0.3888 0.3888; neighbours 2 B at 1.40 Å, 1 Ba at 3.09 Å
O ×4 at 0.0904 0.8902 0.5918; neighbours 2 B at 1.40 Å, 1 Ba at 3.09 Å
O ×4 at 0.4913 0.8917 0.7934; neighbours 2 B at 1.40 Å, 2 Ba at 3.06–3.58 Å
O ×4 at 0.3822 0.3918 0.9911; neighbours 2 B at 1.40 Å, 1 Ba at 2.98 Å
O ×4 at 0.2742 0.8907 0.1878; neighbours 2 B at 1.40 Å, 1 Ba at 3.02 Å
O ×4 at 0.1924 0.1261 0.3397; neighbours 2 B at 1.40 Å, 2 Ba at 3.08–3.54 Å
O ×4 at 0.1060 0.6276 0.5428; neighbours 2 B at 1.40 Å, 2 Ba at 3.07–3.54 Å
O ×4 at 0.0232 0.1312 0.7460; neighbours 2 B at 1.40 Å, 2 Ba at 3.04–3.60 Å
O ×4 at 0.4215 0.1346 0.9443; neighbours 2 B at 1.40 Å, 1 Ba at 3.00 Å
O ×4 at 0.2926 0.6320 0.1380; neighbours 2 B at 1.40 Å, 1 Ba at 3.04 Å
O ×4 at 0.1705 0.0784 0.4184; neighbours 2 B at 1.40 Å, 2 Ba at 3.04–3.62 Å
O ×4 at 0.0833 0.5796 0.6214; neighbours 2 B at 1.40 Å, 2 Ba at 3.04–3.60 Å
O ×4 at 0.4822 0.5803 0.8221; neighbours 2 B at 1.40 Å, 1 Ba at 3.06 Å
O ×4 at 0.3549 0.0784 0.0152; neighbours 2 B at 1.40 Å, 1 Ba at 3.08 Å
O ×4 at 0.2541 0.5781 0.2143; neighbours 2 B at 1.40 Å, 2 Ba at 3.04–3.61 Å
O ×4 at 0.1574 0.3422 0.4666; neighbours 1 B at 1.32 Å, 3 Ba at 2.64–2.81 Å
O ×4 at 0.0708 0.8433 0.6696; neighbours 1 B at 1.32 Å, 3 Ba at 2.64–2.82 Å
O ×4 at 0.4597 0.8434 0.8699; neighbours 1 B at 1.32 Å, 1 Pb at 2.57 Å, 2 Ba at 2.77–2.81 Å
O ×4 at 0.3358 0.3375 0.0650; neighbours 1 B at 1.32 Å, 1 Pb at 2.51 Å, 2 Ba at 2.80–2.82 Å
O ×4 at 0.2430 0.8393 0.2639; neighbours 1 B at 1.32 Å, 3 Ba at 2.63–2.80 Å
O ×4 at 0.2154 0.4321 0.3123; neighbours 1 B at 1.32 Å, 3 Ba at 2.64–2.86 Å
O ×4 at 0.1290 0.9337 0.5154; neighbours 1 B at 1.32 Å, 3 Ba at 2.64–2.84 Å
O ×4 at 0.0447 0.4379 0.7194; neighbours 1 B at 1.32 Å, 3 Ba at 2.64–2.81 Å
O ×4 at 0.4440 0.4420 0.9189; neighbours 1 B at 1.32 Å, 1 Pb at 2.61 Å, 2 Ba at 2.71–2.76 Å
O ×4 at 0.3202 0.9387 0.1126; neighbours 1 B at 1.32 Å, 1 Pb at 2.57 Å, 2 Ba at 2.75 Å
O ×4 at 0.1936 0.8191 0.3712; neighbours 1 B at 1.32 Å, 3 Ba at 2.66–2.77 Å
O ×4 at 0.1067 0.3204 0.5742; neighbours 1 B at 1.32 Å, 3 Ba at 2.66–2.78 Å
O ×4 at 0.0196 0.8236 0.7765; neighbours 1 B at 1.32 Å, 3 Ba at 2.66–2.78 Å
O ×4 at 0.4033 0.8237 0.9713; neighbours 1 B at 1.32 Å, 1 Pb at 2.49 Å, 2 Ba at 2.72–2.86 Å
O ×4 at 0.2839 0.3214 0.1672; neighbours 1 B at 1.32 Å, 1 Pb at 2.49 Å, 2 Ba at 2.78–2.84 Å
Volume 1447.2 Å³ per formula unit, formation energy −7037 kcal/mol

Ba2PbB6O12
Space group R-3c (No. 167), 126 atoms in the conventional cell
Cell: a = 7.182 Å, c = 36.999 Å
Ba ×12 at 0.0000 0.0000 0.1483; neighbours 9 O at 2.75–3.02 Å
B ×36 at 0.1192 0.6277 0.1265; neighbours 3 O at 1.32–1.40 Å
Pb ×6 at 0.0000 0.0000 0.2500; neighbours 6 O at 2.53 Å
O ×36 at 0.2959 0.8372 0.1253; neighbours 2 B at 1.40 Å, 1 Ba at 3.02 Å
O ×36 at 0.6749 0.0777 0.1294; neighbours 1 B at 1.32 Å, 1 Pb at 2.53 Å, 2 Ba at 2.75–2.78 Å
Volume 275.5 Å³ per formula unit, formation energy −1344 kcal/mol

Ba4Zn4Pb2B14O31
Space group P3_2 (No. 145), 165 atoms in the conventional cell
Cell: a = 7.077 Å, c = 46.840 Å
Ba ×3 at 0.0764 0.2383 0.2233; neighbours 9 O at 2.74–3.04 Å
Ba ×3 at 0.7335 0.8138 0.3589; neighbours 10 O at 2.72–3.15 Å
Ba ×3 at 0.4876 0.2422 0.4134; neighbours 10 O at 2.77–3.56 Å
Ba ×3 at 0.4119 0.8145 0.2765; neighbours 10 O at 2.72–3.14 Å
Zn ×3 at 0.4041 0.1457 0.3347; neighbours 4 O at 1.94–1.98 Å
Zn ×3 at 0.8143 0.9052 0.4319; neighbours 4 O at 1.92–2.01 Å
Zn ×3 at 0.3973 0.8873 0.2028; neighbours 4 O at 1.94–1.97 Å
Zn ×3 at 0.0779 0.1449 0.3011; neighbours 4 O at 1.94–1.97 Å
B ×3 at 0.6787 0.7289 0.2197; neighbours 3 O at 1.35–1.40 Å
B ×3 at 0.7841 0.6780 0.2865; neighbours 3 O at 1.34–1.40 Å
B ×3 at 0.1077 0.2879 0.3609; neighbours 4 O at 1.43–1.50 Å
B ×3 at 0.1075 0.3379 0.4157; neighbours 4 O at 1.45–1.50 Å
B ×3 at 0.5148 0.2890 0.2737; neighbours 4 O at 1.43–1.50 Å
B ×3 at 0.9477 0.6119 0.2216; neighbours 3 O at 1.34–1.40 Å
B ×3 at 0.2269 0.6765 0.3483; neighbours 3 O at 1.35–1.40 Å
B ×3 at 0.3790 0.7388 0.4147; neighbours 3 O at 1.35–1.41 Å
B ×3 at 0.9934 0.6238 0.4135; neighbours 3 O at 1.34–1.39 Å
B ×3 at 0.5484 0.3272 0.2188; neighbours 4 O at 1.44–1.50 Å
B ×3 at 0.9124 0.4186 0.2819; neighbours 3 O at 1.35–1.40 Å
B ×3 at 0.3775 0.0293 0.4823; neighbours 3 O at 1.37–1.39 Å
B ×3 at 0.8407 0.4181 0.3539; neighbours 3 O at 1.35–1.41 Å
B ×3 at 0.2225 0.7618 0.1482; neighbours 3 O at 1.35–1.39 Å
Pb ×3 at 0.1320 0.2386 0.4854; neighbours 4 O at 2.21–2.57 Å
Pb ×3 at 0.8559 0.5645 0.4861; neighbours 4 O at 2.18–2.75 Å
O ×3 at 0.8854 0.2539 0.3542; neighbours 2 B at 1.35–1.50 Å, 1 Ba at 2.75 Å
O ×3 at 0.1561 0.6591 0.2241; neighbours 1 B at 1.34 Å, 1 Zn at 1.94 Å, 2 Ba at 2.74–2.92 Å
O ×3 at 0.8303 0.6693 0.4129; neighbours 1 B at 1.34 Å, 1 Zn at 1.95 Å, 2 Ba at 2.77–2.93 Å
O ×3 at 0.4373 0.2170 0.2447; neighbours 2 B at 1.44 Å, 2 Ba at 2.82–3.14 Å
O ×3 at 0.0646 0.1864 0.4392; neighbours 1 B at 1.46 Å, 1 Zn at 1.92 Å, 1 Pb at 2.21 Å, 1 Ba at 3.07 Å
O ×3 at 0.4279 0.1717 0.1958; neighbours 1 B at 1.47 Å, 1 Zn at 1.94 Å, 1 Pb at 2.18 Å, 1 Ba at 3.04 Å
O ×3 at 0.6356 0.3852 0.3557; neighbours 1 B at 1.35 Å, 1 Zn at 1.94 Å, 2 Ba at 2.76–2.89 Å
O ×3 at 0.1111 0.2229 0.3903; neighbours 2 B at 1.45 Å, 2 Ba at 2.81–3.15 Å
O ×3 at 0.5819 0.9054 0.4098; neighbours 1 B at 1.35 Å, 1 Zn at 1.94 Å, 2 Ba at 2.78–2.82 Å
O ×3 at 0.7842 0.3996 0.2185; neighbours 2 B at 1.37–1.48 Å, 1 Ba at 2.83 Å
O ×3 at 0.6452 0.8992 0.2226; neighbours 1 B at 1.35 Å, 1 Zn at 1.95 Å, 2 Ba at 2.78–2.91 Å
O ×3 at 0.0851 0.3863 0.2805; neighbours 1 B at 1.35 Å, 1 Zn at 1.94 Å, 2 Ba at 2.75–2.87 Å
O ×3 at 0.3907 0.8665 0.3384; neighbours 1 B at 1.35 Å, 1 Zn at 1.94 Å, 2 Ba at 2.80–2.93 Å
O ×3 at 0.3297 0.5313 0.4207; neighbours 2 B at 1.36–1.50 Å, 1 Ba at 2.80 Å
O ×3 at 0.5808 0.5211 0.2779; neighbours 2 B at 1.37–1.48 Å, 1 Ba at 2.87 Å
O ×3 at 0.1320 0.1406 0.3423; neighbours 1 B at 1.43 Å, 2 Zn at 1.94–1.97 Å, 1 Ba at 2.72 Å
O ×3 at 0.3487 0.1466 0.2933; neighbours 1 B at 1.43 Å, 2 Zn at 1.94–1.98 Å, 1 Ba at 2.72 Å
O ×3 at 0.8960 0.7781 0.2223; neighbours 2 B at 1.40 Å, 1 Ba at 2.84 Å
O ×3 at 0.7272 0.7851 0.4717; neighbours 1 B at 1.38 Å, 1 Zn at 2.01 Å, 1 Pb at 2.27 Å
O ×3 at 0.8096 0.8692 0.2958; neighbours 1 B at 1.34 Å, 1 Zn at 1.94 Å, 2 Ba at 2.79–2.99 Å
O ×3 at 0.9563 0.6339 0.2854; neighbours 2 B at 1.40 Å, 1 Ba at 2.84 Å
O ×3 at 0.4392 0.2380 0.4733; neighbours 1 B at 1.38 Å, 2 Pb at 2.25–2.75 Å, 1 Ba at 2.83 Å
O ×3 at 0.1853 0.9130 0.4968; neighbours 1 B at 1.37 Å, 2 Pb at 2.45–2.57 Å, 1 Ba at 2.81 Å
O ×3 at 0.9443 0.4107 0.4144; neighbours 2 B at 1.37–1.48 Å, 1 Ba at 2.83 Å
O ×3 at 0.0121 0.6347 0.3514; neighbours 2 B at 1.40 Å, 1 Ba at 2.85 Å
O ×3 at 0.5200 0.5210 0.2137; neighbours 2 B at 1.36–1.50 Å, 1 Ba at 2.79 Å
O ×3 at 0.7044 0.2549 0.2793; neighbours 2 B at 1.35–1.50 Å, 1 Ba at 2.75 Å
O ×3 at 0.3875 0.7754 0.1641; neighbours 1 B at 1.35 Å, 1 Zn at 1.97 Å, 1 Pb at 2.41 Å
O ×3 at 0.2110 0.7899 0.4135; neighbours 2 B at 1.39 Å, 1 Ba at 2.80 Å
O ×3 at 0.2746 0.5185 0.3558; neighbours 2 B at 1.37–1.48 Å, 1 Ba at 2.85 Å
O ×3 at 0.5218 0.9587 0.4742; neighbours 2 B at 1.39 Å, 1 Ba at 3.56 Å
Volume 677.2 Å³ per formula unit, formation energy −3373 kcal/mol

Ba4Zn4Pb2B14O31
Space group P1 (No. 1), 55 atoms in the conventional cell
Cell: a = 6.990 Å, b = 7.022 Å, c = 16.047 Å, α = 78.84 °, β = 82.48 °, γ = 60.35 °
Ba ×1 at 0.1048 0.0754 0.5920; neighbours 10 O at 2.74–3.00 Å
Ba ×1 at 0.8324 0.6613 0.7411; neighbours 11 O at 2.71–3.63 Å
Ba ×1 at 0.3670 0.9253 0.1793; neighbours 11 O at 2.70–3.61 Å
Ba ×1 at 0.0835 0.5116 0.3416; neighbours 10 O at 2.72–3.00 Å
Zn ×1 at 0.7493 0.7925 0.5153; neighbours 4 O at 1.93–1.96 Å
Zn ×1 at 0.0457 0.5981 0.1232; neighbours 4 O at 1.92–1.98 Å
Zn ×1 at 0.4343 0.7970 0.4166; neighbours 4 O at 1.92–1.96 Å
Zn ×1 at 0.1517 0.9876 0.8125; neighbours 4 O at 1.94–1.95 Å
B ×1 at 0.0250 0.4629 0.9662; neighbours 3 O at 1.36–1.39 Å
B ×1 at 0.4772 0.4298 0.1697; neighbours 3 O at 1.35–1.41 Å
B ×1 at 0.6012 0.2024 0.5769; neighbours 3 O at 1.35–1.40 Å
B ×1 at 0.9705 0.1140 0.3785; neighbours 3 O at 1.35–1.41 Å
B ×1 at 0.3271 0.2778 0.7589; neighbours 3 O at 1.35–1.39 Å
B ×1 at 0.7241 0.9951 0.3288; neighbours 4 O at 1.43–1.51 Å
B ×1 at 0.4635 0.5922 0.6045; neighbours 4 O at 1.43–1.51 Å
B ×1 at 0.4466 0.5527 0.7678; neighbours 4 O at 1.45–1.50 Å
B ×1 at 0.7460 0.0354 0.1651; neighbours 4 O at 1.45–1.49 Å
B ×1 at 0.8678 0.3076 0.1750; neighbours 3 O at 1.35–1.40 Å
B ×1 at 0.5847 0.3857 0.3563; neighbours 3 O at 1.35–1.39 Å
B ×1 at 0.2021 0.0430 0.9749; neighbours 3 O at 1.36–1.40 Å
B ×1 at 0.2146 0.4740 0.5564; neighbours 3 O at 1.35–1.41 Å
B ×1 at 0.7163 0.1552 0.7656; neighbours 3 O at 1.35–1.40 Å
Pb ×1 at 0.7674 0.9455 0.9651; neighbours 5 O at 2.22–2.94 Å
Pb ×1 at 0.5198 0.5345 0.9575; neighbours 4 O at 2.20–2.96 Å
O ×1 at 0.1744 0.2423 0.9927; neighbours 2 B at 1.39 Å, 1 Ba at 3.35 Å
O ×1 at 0.7839 0.8879 0.1054; neighbours 1 B at 1.45 Å, 1 Zn at 1.95 Å, 1 Pb at 2.22 Å, 1 Ba at 2.90 Å
O ×1 at 0.7669 0.9929 0.5769; neighbours 1 B at 1.35 Å, 1 Zn at 1.93 Å, 2 Ba at 2.74–3.08 Å
O ×1 at 0.9221 0.9863 0.7574; neighbours 1 B at 1.35 Å, 1 Zn at 1.94 Å, 2 Ba at 2.71–2.89 Å
O ×1 at 0.4127 0.7000 0.8278; neighbours 1 B at 1.46 Å, 1 Zn at 1.94 Å, 1 Pb at 2.20 Å, 1 Ba at 2.98 Å
O ×1 at 0.2716 0.5968 0.1797; neighbours 1 B at 1.35 Å, 1 Zn at 1.92 Å, 2 Ba at 2.70–2.85 Å
O ×1 at 0.5456 0.1092 0.7588; neighbours 2 B at 1.39 Å, 1 Ba at 2.82 Å
O ×1 at 0.2779 0.4798 0.7774; neighbours 2 B at 1.37–1.48 Å, 1 Ba at 2.81 Å
O ×1 at 0.0281 0.3466 0.1922; neighbours 1 B at 1.35 Å, 1 Zn at 1.94 Å, 2 Ba at 2.75–3.00 Å
O ×1 at 0.4545 0.6693 0.6836; neighbours 2 B at 1.45 Å, 2 Ba at 2.88–2.95 Å
O ×1 at 0.6678 0.3542 0.7857; neighbours 2 B at 1.36–1.50 Å, 1 Ba at 2.85 Å
O ×1 at 0.7907 0.3263 0.3840; neighbours 2 B at 1.39 Å, 1 Ba at 2.88 Å
O ×1 at 0.9459 0.9684 0.3426; neighbours 2 B at 1.36–1.51 Å, 2 Ba at 2.86–3.61 Å
O ×1 at 0.4954 0.7415 0.5371; neighbours 1 B at 1.43 Å, 2 Zn at 1.95 Å, 1 Ba at 2.75 Å
O ×1 at 0.0227 0.5098 0.5302; neighbours 1 B at 1.35 Å, 1 Zn at 1.96 Å, 3 Ba at 2.80–3.63 Å
O ×1 at 0.0520 0.0409 0.9295; neighbours 1 B at 1.36 Å, 1 Zn at 1.95 Å, 1 Pb at 2.37 Å
O ×1 at 0.1599 0.0784 0.4072; neighbours 1 B at 1.35 Å, 1 Zn at 1.95 Å, 2 Ba at 2.82–2.94 Å
O ×1 at 0.6896 0.8455 0.3955; neighbours 1 B at 1.43 Å, 2 Zn at 1.95 Å, 1 Ba at 2.76 Å
O ×1 at 0.7365 0.9179 0.2493; neighbours 2 B at 1.45 Å, 2 Ba at 2.92–2.94 Å
O ×1 at 0.4177 0.5939 0.3570; neighbours 1 B at 1.35 Å, 1 Zn at 1.92 Å, 2 Ba at 2.72–3.25 Å
O ×1 at 0.2402 0.6182 0.5930; neighbours 2 B at 1.36–1.51 Å, 2 Ba at 2.86–3.39 Å
O ×1 at 0.5250 0.2332 0.1478; neighbours 2 B at 1.36–1.49 Å, 1 Ba at 2.82 Å
O ×1 at 0.9160 0.1063 0.1565; neighbours 2 B at 1.37–1.48 Å, 1 Ba at 2.80 Å
O ×1 at 0.3951 0.2634 0.5488; neighbours 2 B at 1.40 Å, 1 Ba at 2.88 Å
O ×1 at 0.8485 0.5483 0.9171; neighbours 1 B at 1.36 Å, 2 Pb at 2.35–2.80 Å, 1 Ba at 2.78 Å
O ×1 at 0.1683 0.2380 0.7405; neighbours 1 B at 1.35 Å, 1 Zn at 1.95 Å, 2 Ba at 2.73–3.00 Å
O ×1 at 0.0654 0.6088 0.9982; neighbours 1 B at 1.39 Å, 1 Zn at 1.98 Å, 2 Pb at 2.27–2.96 Å
O ×1 at 0.3909 0.8598 0.0048; neighbours 1 B at 1.37 Å, 2 Pb at 2.25–2.94 Å, 1 Ba at 2.90 Å
O ×1 at 0.5517 0.2309 0.3292; neighbours 2 B at 1.37–1.49 Å, 1 Ba at 2.87 Å
O ×1 at 0.6490 0.4758 0.1756; neighbours 2 B at 1.40 Å, 1 Ba at 2.78 Å
O ×1 at 0.6354 0.3562 0.6040; neighbours 2 B at 1.37–1.49 Å, 1 Ba at 2.88 Å
Volume 671.0 Å³ per formula unit, formation energy −3373 kcal/mol